Relaxed crystal structures (calculated, ±1.2 kcal/mol per atom)

Ag16Ca6N
Space group Im-3m (No. 229), 46 atoms in the conventional cell
Cell: a = 9.732 Å
Ca ×12; neighbours 1 N at 2.50 Å, 12 Ag at 3.17–3.49 Å
Ag ×8; neighbours 6 Ag at 2.78 Å, 6 Ca at 3.44 Å
Ag ×24; neighbours 8 Ag at 2.78–2.98 Å, 4 Ca at 3.17–3.49 Å
N ×2; neighbours 6 Ca at 2.50 Å
Volume 460.9 Å³ per formula unit, formation energy −141 kcal/mol
Same arrangement of atoms: Dy6Fe16O, Ho6Fe16O, Y6Fe16O

Ag8Ca19N7
Space group Fm-3m (No. 225), 136 atoms in the conventional cell
Cell: a = 14.498 Å
Ca ×48; neighbours 2 N at 2.40 Å, 7 Ca at 3.38–3.43 Å, 4 Ag at 3.45 Å
Ca ×4; neighbours 6 N at 2.53 Å, 12 Ca at 3.38 Å
Ca ×24; neighbours 2 N at 2.32–2.40 Å, 8 Ca at 3.39–3.43 Å, 4 Ag at 3.64 Å
Ag ×32; neighbours 3 Ag at 2.97 Å, 9 Ca at 3.45–3.64 Å
N ×4; neighbours 6 Ca at 2.40 Å
N ×24; neighbours 6 Ca at 2.32–2.53 Å
Volume 761.9 Å³ per formula unit, formation energy −401 kcal/mol

Ag2Ca5N4
Space group P4/ncc (No. 130), 44 atoms in the conventional cell
Cell: a = 7.917 Å, c = 13.312 Å
Ca ×4; neighbours 4 N at 2.59 Å
Ca ×16; neighbours 4 N at 2.37–2.53 Å
Ag ×8; neighbours 2 N at 2.10 Å
N ×16; neighbours 1 Ag at 2.10 Å, 5 Ca at 2.37–2.59 Å
Volume 208.6 Å³ per formula unit, formation energy −144 kcal/mol
Same arrangement of atoms: Ca5Au2N4

CaNdAg2
Space group Fm-3m (No. 225), 16 atoms in the conventional cell
Cell: a = 7.362 Å
Ca ×4; neighbours 8 Ag at 3.19 Å, 6 Nd at 3.68 Å
Nd ×4; neighbours 8 Ag at 3.19 Å, 6 Ca at 3.68 Å
Ag ×8; neighbours 4 Nd at 3.19 Å, 4 Ca at 3.19 Å
Volume 99.8 Å³ per formula unit, formation energy −21 kcal/mol
Same arrangement of atoms: CaPrZn2, SrLaHg2, YLuTl2, HfTiZn2

Ag2CaO4
Space group Pmmn (No. 59), 28 atoms in the conventional cell
Cell: a = 5.811 Å, b = 11.398 Å, c = 6.131 Å
Ca ×2; neighbours 6 O at 2.28–2.45 Å
Ca ×2; neighbours 6 O at 2.28–2.45 Å
Ag ×4; neighbours 4 O at 2.00 Å
Ag ×4; neighbours 4 O at 1.98 Å
O ×4; neighbours 2 Ag at 1.98 Å, 1 Ca at 2.28 Å
O ×4; neighbours 2 Ag at 1.98 Å, 1 Ca at 2.28 Å
O ×8; neighbours 2 Ag at 2.00 Å, 2 Ca at 2.45 Å
Volume 101.5 Å³ per formula unit, formation energy −146 kcal/mol

Ag2CaO4
Space group Pbcm (No. 57), 28 atoms in the conventional cell
Cell: a = 3.416 Å, b = 10.773 Å, c = 9.744 Å
Ca ×4; neighbours 8 O at 2.34–2.70 Å
Ag ×8; neighbours 4 O at 1.98–2.01 Å
O ×8; neighbours 2 Ag at 1.98–2.01 Å, 2 Ca at 2.40–2.47 Å
O ×4; neighbours 2 Ag at 1.99 Å, 2 Ca at 2.70 Å
O ×4; neighbours 2 Ag at 1.99 Å, 2 Ca at 2.34–2.36 Å
Volume 89.7 Å³ per formula unit, formation energy −164 kcal/mol

AgCaO2
Space group C2/m (No. 12), 16 atoms in the conventional cell
Cell: a = 6.773 Å, b = 9.240 Å, c = 3.390 Å, β = 91.43 °
Ca ×4; neighbours 6 O at 2.36–2.44 Å
Ag ×2; neighbours 6 O at 2.13–2.73 Å
Ag ×2; neighbours 4 O at 2.05 Å
O ×4; neighbours 3 Ag at 2.05–2.73 Å, 2 Ca at 2.36 Å
O ×4; neighbours 2 Ag at 2.05–2.57 Å, 4 Ca at 2.38–2.44 Å
Volume 53.0 Å³ per formula unit, formation energy −159 kcal/mol

Ag2CaO4
Space group P1 (No. 1), 42 atoms in the conventional cell
Cell: a = 6.073 Å, b = 6.405 Å, c = 16.549 Å, α = 90.22 °, β = 95.16 °, γ = 115.19 °
Ca ×1; neighbours 6 O at 2.25–2.96 Å
Ca ×1; neighbours 7 O at 2.25–2.49 Å
Ca ×1; neighbours 7 O at 2.37–2.54 Å
Ca ×1; neighbours 6 O at 2.31–2.43 Å
Ca ×1; neighbours 6 O at 2.28–2.37 Å
Ca ×1; neighbours 6 O at 2.27–2.40 Å
Ag ×1; neighbours 5 O at 1.94–2.45 Å
Ag ×1; neighbours 4 O at 2.01 Å
Ag ×1; neighbours 5 O at 1.96–2.63 Å
Ag ×1; neighbours 4 O at 1.94–2.00 Å
Ag ×1; neighbours 4 O at 1.97–2.06 Å
Ag ×1; neighbours 4 O at 1.99–2.16 Å
Ag ×1; neighbours 5 O at 1.99–2.61 Å
Ag ×1; neighbours 6 O at 2.00–2.31 Å
Ag ×1; neighbours 4 O at 2.02–2.14 Å
Ag ×1; neighbours 6 O at 2.00–2.09 Å
Ag ×1; neighbours 4 O at 2.06–2.15 Å
Ag ×1; neighbours 4 O at 2.11–2.41 Å
O ×1; neighbours 2 Ag at 1.96–2.02 Å, 2 Ca at 2.33–2.49 Å
O ×1; neighbours 2 Ag at 2.02–2.08 Å, 2 Ca at 2.48–2.49 Å
O ×1; neighbours 2 Ag at 1.97 Å, 2 Ca at 2.25–2.54 Å
O ×1; neighbours 2 Ag at 1.94–1.98 Å, 1 Ca at 2.26 Å
O ×1; neighbours 2 Ag at 2.00 Å, 2 Ca at 2.35–2.44 Å
O ×1; neighbours 2 Ag at 1.94–1.96 Å, 1 Ca at 2.25 Å
O ×1; neighbours 3 Ag at 2.05–2.16 Å, 1 Ca at 2.37 Å
O ×1; neighbours 2 Ag at 2.00–2.04 Å, 2 Ca at 2.37–2.49 Å
O ×1; neighbours 2 Ag at 1.99–2.02 Å, 2 Ca at 2.29–2.36 Å
O ×1; neighbours 2 Ag at 2.11–2.45 Å, 2 Ca at 2.49–2.54 Å
O ×1; neighbours 2 Ag at 2.02–2.14 Å, 2 Ca at 2.42–2.43 Å
O ×1; neighbours 2 Ag at 2.01 Å, 2 Ca at 2.39 Å
O ×1; neighbours 2 Ag at 2.01 Å, 2 Ca at 2.31 Å
O ×1; neighbours 3 Ag at 1.99–2.61 Å, 1 Ca at 2.43 Å
O ×1; neighbours 2 Ag at 2.01–2.11 Å, 2 Ca at 2.32–2.35 Å
O ×1; neighbours 2 Ag at 2.02–2.09 Å, 2 Ca at 2.31–2.33 Å
O ×1; neighbours 2 Ag at 2.00–2.31 Å, 2 Ca at 2.25–2.27 Å
O ×1; neighbours 2 Ag at 1.99 Å, 1 Ca at 2.35 Å
O ×1; neighbours 2 Ag at 2.04 Å, 1 Ca at 2.31 Å
O ×1; neighbours 2 Ag at 1.97–2.15 Å, 2 Ca at 2.28–2.32 Å
O ×1; neighbours 4 Ag at 2.00–2.63 Å
O ×1; neighbours 3 Ag at 2.04–2.41 Å, 2 Ca at 2.40–2.96 Å
O ×1; neighbours 3 Ag at 2.07–2.28 Å, 1 Ca at 2.29 Å
O ×1; neighbours 3 Ag at 2.01–2.24 Å, 1 Ca at 2.35 Å
Volume 96.6 Å³ per formula unit, formation energy −132 kcal/mol